## Crystal structures (computed, ±1.5 kcal/mol per atom)

### ThAu2
Space group P6/mmm (No. 191), 3 atoms in the conventional cell
Cell: a = 4.755 Å, c = 3.344 Å
Th ×1 at 0.0000 0.0000 0.0000
Au ×2 at 0.3333 0.6667 0.5000
Volume 65.5 Å³ per formula unit, formation energy -48 kcal/mol
Same arrangement of atoms: ThCd2, CeCd2, NdAg2

### Cr3SbAs2
Space group Pm (No. 6), 24 atoms in the conventional cell
Cell: a = 8.568 Å, b = 3.698 Å, c = 13.116 Å, β = 103.18 °
Cr ×1 at 0.0361 0.5000 0.2653
Cr ×1 at 0.3636 0.5000 0.9257
Cr ×1 at 0.7021 0.5000 0.6018
Cr ×1 at 0.8203 0.5000 0.4044
Cr ×1 at 0.1447 0.5000 0.0647
Cr ×1 at 0.4897 0.5000 0.7373
Cr ×1 at 0.2880 0.0000 0.4031
Cr ×1 at 0.6325 0.0000 0.0670
Cr ×1 at 0.9557 0.0000 0.7363
Cr ×1 at 0.5357 0.0000 0.2714
Cr ×1 at 0.8555 0.0000 0.9230
Cr ×1 at 0.1844 0.0000 0.5872
Sb ×1 at 0.8469 0.5000 0.0717
Sb ×1 at 0.1774 0.5000 0.7342
Sb ×1 at 0.5122 0.5000 0.4118
Sb ×1 at 0.4571 0.5000 0.1294
As ×1 at 0.7937 0.5000 0.7920
As ×1 at 0.1240 0.5000 0.4561
As ×1 at 0.1510 0.0000 0.9273
As ×1 at 0.4853 0.0000 0.5980
As ×1 at 0.8231 0.0000 0.2640
As ×1 at 0.5406 0.0000 0.8755
As ×1 at 0.8708 0.0000 0.5438
As ×1 at 0.2097 0.0000 0.2091
Volume 101.2 Å³ per formula unit, formation energy -20 kcal/mol

### LiNi7O7F
Space group Pm (No. 6), 16 atoms in the conventional cell
Cell: a = 5.117 Å, b = 2.939 Å, c = 9.755 Å, β = 99.54 °
Li ×1 at 0.2486 0.0000 0.7297
Ni ×1 at 0.9989 0.0000 0.0076
Ni ×1 at 0.9995 0.5000 0.5059
Ni ×1 at 0.7504 0.0000 0.2547
Ni ×1 at 0.4950 0.0000 0.5035
Ni ×1 at 0.7281 0.5000 0.7442
Ni ×1 at 0.5146 0.5000 0.0011
Ni ×1 at 0.2532 0.5000 0.2538
O ×1 at 0.8651 0.0000 0.6267
O ×1 at 0.8802 0.5000 0.1265
O ×1 at 0.6453 0.0000 0.8814
O ×1 at 0.3735 0.0000 0.1201
O ×1 at 0.6239 0.5000 0.3730
O ×1 at 0.3712 0.5000 0.6211
O ×1 at 0.1207 0.0000 0.3739
F ×1 at 0.1319 0.5000 0.8769
Volume 144.7 Å³ per formula unit, formation energy -522 kcal/mol